Relaxed crystal structures (computed, from a machine-learned potential, ±3 kJ/mol per atom)

CoMnO3
Space group C2/m (No. 12), 20 atoms in the conventional cell
Cell: a = 10.678 Å, b = 2.882 Å, c = 6.649 Å, β = 105.99 °
Mn ×4 at 0.3448 0.5000 0.6746
Co ×4 at 0.1388 0.5000 0.8461
O ×4 at 0.0427 0.5000 0.3085
O ×4 at 0.3457 0.5000 0.9486
O ×4 at 0.2100 0.0000 0.6330
Volume 49.2 Å³ per formula unit, formation energy -765 kJ/mol

---

Li3MnVP3O12
Space group P1 (No. 1), 80 atoms in the conventional cell
Cell: a = 8.458 Å, b = 8.486 Å, c = 12.447 Å, α = 105.44 °, β = 106.12 °, γ = 95.72 °
Li: neighbours 4 to 6 O at 1.94–2.49 Å
Mn: neighbours 6 O at 1.89–2.34 Å
V: neighbours 6 O at 1.92–2.15 Å
P: neighbours 4 O at 1.49–1.58 Å
O: neighbours 1 P at 1.49–1.58 Å, 0 to 2 Mn at 1.89–2.34 Å, 0 to 3 Li at 1.94–2.49 Å, 0 to 2 V at 1.92–2.15 Å
Volume 203.2 Å³ per formula unit, formation energy -4914 kJ/mol

---

MgCu3Mn3O8
Space group P1 (No. 1), 15 atoms in the conventional cell
Cell: a = 5.218 Å, b = 5.992 Å, c = 6.031 Å, α = 60.55 °, β = 83.08 °, γ = 78.35 °
Mg ×1 at 0.9268 0.2807 0.1998
Mn ×1 at 0.3984 0.3670 0.8663
Mn ×1 at 0.3961 0.3727 0.3624
Mn ×1 at 0.4158 0.8592 0.3559
Cu ×1 at 0.1423 0.8899 0.8560
Cu ×1 at 0.6580 0.8439 0.8592
Cu ×1 at 0.8818 0.4300 0.5757
O ×1 at 0.1982 0.5917 0.4919
O ×1 at 0.5968 0.2121 0.6711
O ×1 at 0.6113 0.6432 0.6722
O ×1 at 0.6505 0.5865 0.2146
O ×1 at 0.1242 0.1666 0.5137
O ×1 at 0.2002 0.0854 0.0615
O ×1 at 0.1999 0.5268 0.0555
O ×1 at 0.5996 0.1441 0.2442
Volume 160.8 Å³ per formula unit, formation energy -2358 kJ/mol